## Polymorphs of AgAl11O17 (calculated, ±4 kcal/mol)

1) Cmcm, 302.9 Å³ per formula unit, relative energy 0.0 kcal/mol
   Al: 4 to 6 O at 1.68–2.03 Å
   Ag: 4 O at 2.72 Å
   O: 2 to 4 Al at 1.68–2.03 Å, 0 to 1 Ag at 2.72 Å

2) Ama2, 302.9 Å³ per formula unit, relative energy 0.0 kcal/mol
   Al: 4 to 6 O at 1.68–2.03 Å
   Ag: 4 O at 2.72 Å
   O: 2 to 4 Al at 1.68–2.03 Å, 0 to 1 Ag at 2.72 Å


## Crystal structure (±3 kJ/mol per atom)

### AgAlO3
Space group P6_3cm (No. 185), 30 atoms in the conventional cell
Cell: a = 5.941 Å, c = 10.617 Å
Al ×4 at 0.3333 0.6667 0.7435; neighbours 7 O at 1.89–2.29 Å
Al ×2 at 0.0000 0.0000 0.2441; neighbours 4 O at 1.76–1.78 Å
Ag ×6 at 0.0000 0.3256 0.9972; neighbours 5 O at 1.96–2.14 Å
O ×4 at 0.3333 0.6667 0.5658; neighbours 1 Al at 1.89 Å, 3 Ag at 2.13 Å
O ×2 at 0.0000 0.0000 0.4114; neighbours 1 Al at 1.78 Å, 3 Ag at 2.14 Å
O ×6 at 0.0000 0.5538 0.3241; neighbours 2 Al at 1.94 Å, 1 Ag at 1.97 Å
O ×6 at 0.0000 0.7285 0.6789; neighbours 3 Al at 1.76–2.29 Å, 1 Ag at 1.96 Å
Volume 54.1 Å³ per formula unit, formation energy -660 kJ/mol


## Polymorphs of AgAlO2 (±7 meV/atom)

1) Pna2_1, 50.3 Å³ per formula unit, energy above the lowest 64 meV/atom
   Al: 4 O at 1.75 Å
   Ag: 4 O at 2.33–2.46 Å
   O: 2 Al at 1.75 Å, 2 Ag at 2.33–2.46 Å
2) P6_3/mmc, 43.4 Å³ per formula unit, energy above the lowest 0 meV/atom
   Al: 6 O at 1.91 Å
   Ag: 2 O at 2.08 Å
   O: 3 Al at 1.91 Å, 1 Ag at 2.08 Å
3) R3m, 42.1 Å³ per formula unit, energy above the lowest 75 meV/atom
   Al: 6 O at 1.89–1.93 Å
   Ag: 4 O at 2.14–2.51 Å
   O: 3 Al at 1.89–1.93 Å, 1 to 3 Ag at 2.14–2.51 Å
4) Pbcn, 56.3 Å³ per formula unit, energy above the lowest 186 meV/atom
   Al: 4 O at 1.71–1.81 Å
   Ag: 2 to 3 O at 2.00–2.74 Å
   O: 1 to 3 Al at 1.71–1.81 Å, 0 to 2 Ag at 2.00–2.74 Å


## Polymorphs of AgBaCuAlO5 (±6 kJ/mol)

A) Pm, 118.7 Å³ per formula unit, relative energy 0.0 kJ/mol; a = 3.430 Å, b = 3.793 Å, c = 9.143 Å, β = 94.1 °
   Ba: 7 O at 2.66–3.11 Å
   Al: 5 O at 1.88–1.92 Å
   Cu: 4 O at 1.87–2.08 Å
   Ag: 4 O at 1.96–1.97 Å
   O: 0 to 2 Al at 1.88–1.92 Å, 0 to 2 Ag at 1.96–1.97 Å, 0 to 4 Ba at 2.66–3.11 Å, 0 to 2 Cu at 1.87–2.08 Å

B) P1, 116.1 Å³ per formula unit, relative energy 58.8 kJ/mol; a = 3.884 Å, b = 4.315 Å, c = 7.167 Å, α = 92.0 °, β = 104.6 °, γ = 91.7 °
   Ba: 11 O at 2.69–3.64 Å
   Al: 4 O at 1.76–1.85 Å
   Cu: 6 O at 1.87–2.35 Å
   Ag: 5 O at 2.13–2.42 Å
   O: 0 to 1 Al at 1.76–1.85 Å, 0 to 2 Cu at 1.87–2.35 Å, 0 to 2 Ag at 2.13–2.42 Å, 1 to 4 Ba at 2.69–3.64 Å


## Polymorphs of Ag3Al (±7 meV/atom)

a) P4/mmm, 65.5 Å³ per formula unit, relative energy 32 meV/atom; a = 2.951 Å, c = 7.519 Å
   Al (0.000, 0.000, 0.000): 8 Ag at 2.74 Å, 4 Al at 2.95 Å
   Ag (0.500, 0.500, 0.763): 4 Al at 2.74 Å, 9 Ag at 2.88–3.56 Å
   Ag (0.000, 0.000, 0.500): 12 Ag at 2.88–2.95 Å
b) R3, 65.8 Å³ per formula unit, relative energy 0 meV/atom; a = 9.786 Å, c = 11.893 Å
   Al (0.333, 0.667, 0.976): 12 Ag at 2.57–3.03 Å
   Al (0.245, 0.365, 0.562): 11 Ag at 2.56–2.97 Å, 1 Al at 2.68 Å
   Al (0.000, 0.000, 0.941): 3 Al at 2.68 Å, 9 Ag at 2.75–2.90 Å
   Ag (0.809, 0.869, 0.741): 4 Al at 2.76–2.97 Å, 10 Ag at 2.86–3.58 Å
   Ag (0.081, 0.321, 0.959): 4 Al at 2.74–3.03 Å, 9 Ag at 2.86–3.43 Å
   Ag (0.173, 0.166, 0.125): 4 Al at 2.75–2.95 Å, 9 Ag at 2.87–3.43 Å
   Ag (0.194, 0.474, 0.176): 3 Al at 2.71–2.91 Å, 11 Ag at 2.83–3.58 Å
   Ag (0.414, 0.459, 0.020): 3 Al at 2.56 Å, 9 Ag at 2.83–2.94 Å


## Crystal structures (±5 kJ/mol per atom)

AgAlB
Space group F-43m (No. 216), 12 atoms in the conventional cell
Cell: a = 5.639 Å
Al ×4 at 0.7500 0.2500 0.7500; neighbours 4 Ag at 2.44 Å, 4 B at 2.44 Å
Ag ×4 at 0.0000 0.0000 0.0000; neighbours 4 Al at 2.44 Å, 6 B at 2.82 Å
B ×4 at 0.5000 0.5000 0.5000; neighbours 4 Al at 2.44 Å, 6 Ag at 2.82 Å
Volume 44.8 Å³ per formula unit, formation energy 258 kJ/mol
Same arrangement of atoms: ZrPdSn, CaHfZn, SrMgSn, HfPtSn

Li6Fe5O12
Space group C2 (No. 5), 46 atoms in the conventional cell
Cell: a = 5.206 Å, b = 8.479 Å, c = 9.352 Å, β = 98.08 °
Li ×2 at 0.0000 0.7433 0.5000; neighbours 6 O at 1.97–2.39 Å
Li ×4 at 0.2522 0.5927 0.7453; neighbours 6 O at 1.99–2.23 Å
Li ×4 at 0.2594 0.4114 0.2568; neighbours 6 O at 1.99–2.38 Å
Li ×2 at 0.0000 0.0752 0.5000; neighbours 6 O at 2.05–2.12 Å
Fe ×2 at 0.0000 0.9356 0.0000; neighbours 6 O at 1.95–2.06 Å
Fe ×4 at 0.2412 0.2547 0.7518; neighbours 6 O at 1.84–2.21 Å
Fe ×2 at 0.0000 0.5766 0.0000; neighbours 6 O at 1.92–2.04 Å
Fe ×2 at 0.0000 0.4239 0.5000; neighbours 6 O at 1.80–2.06 Å
O ×4 at 0.0673 0.7548 0.8632; neighbours 3 Fe at 1.86–2.06 Å, 2 Li at 2.03–2.08 Å
O ×4 at 0.3485 0.5872 0.1309; neighbours 3 Fe at 1.89–2.04 Å, 2 Li at 1.99–2.23 Å
O ×4 at 0.1223 0.5700 0.3867; neighbours 2 Fe at 1.80–2.21 Å, 4 Li at 1.97–2.16 Å
O ×4 at 0.3541 0.3968 0.6260; neighbours 2 Fe at 1.84–2.06 Å, 4 Li at 1.98–2.15 Å
O ×4 at 0.1587 0.4307 0.8823; neighbours 3 Fe at 1.92–2.01 Å, 2 Li at 1.99–2.38 Å
O ×4 at 0.0759 0.2554 0.3654; neighbours 2 Fe at 1.85–1.98 Å, 4 Li at 1.99–2.39 Å
Volume 204.4 Å³ per formula unit, formation energy -4019 kJ/mol

Cs2UO4
Space group I4/mmm (No. 139), 14 atoms in the conventional cell
Cell: a = 4.376 Å, c = 14.744 Å
Cs ×4 at 0.5000 0.5000 0.8441; neighbours 9 O at 3.12–3.17 Å
U ×2 at 0.0000 0.0000 0.0000; neighbours 6 O at 1.92–2.19 Å
O ×4 at 0.0000 0.0000 0.8699; neighbours 1 U at 1.92 Å, 5 Cs at 3.12–3.16 Å
O ×4 at 0.0000 0.5000 0.0000; neighbours 2 U at 2.19 Å, 4 Cs at 3.17 Å
Volume 141.2 Å³ per formula unit, formation energy -1948 kJ/mol
Same arrangement of atoms: Cs2NpO4, Ba2SnO4, Cs2MnCl4, Rb2PuO4


## Crystal structure (±0.03 eV per atom)

Ag5BS4
Space group F-43m (No. 216), 80 atoms in the conventional cell
Cell: a = 11.356 Å
Ag ×24; neighbours 4 S at 2.52–2.62 Å, 2 Ag at 2.70 Å
Ag ×16; neighbours 3 Ag at 2.70 Å, 3 S at 2.84 Å
B ×4; neighbours 4 S at 1.98 Å
B ×4; neighbours 4 S at 2.00 Å
S ×16; neighbours 1 B at 1.98 Å, 3 Ag at 2.52 Å
S ×16; neighbours 1 B at 2.00 Å, 6 Ag at 2.62–2.84 Å
Volume 183.1 Å³ per formula unit, formation energy 0.34 eV per formula unit


## Crystal structures (±3 kJ/mol per atom)

Ag8BaS5
Space group P2_1/m (No. 11), 56 atoms in the conventional cell
Cell: a = 7.691 Å, b = 17.426 Å, c = 8.880 Å, β = 108.22 °
Ba ×2 at 0.0580 0.7500 0.7438; neighbours 8 S at 3.12–3.46 Å
Ba ×2 at 0.1002 0.7500 0.2844; neighbours 8 S at 3.14–3.38 Å
Ag ×4 at 0.5490 0.8381 0.8677; neighbours 4 S at 2.50–2.95 Å
Ag ×4 at 0.1878 0.4506 0.2176; neighbours 2 S at 2.42–2.44 Å
Ag ×4 at 0.4327 0.4923 0.6451; neighbours 4 S at 2.52–3.14 Å
Ag ×4 at 0.1247 0.4481 0.8459; neighbours 4 S at 2.46–3.06 Å
Ag ×2 at 0.0000 0.5000 0.5000; neighbours 6 S at 2.54–3.03 Å
Ag ×4 at 0.7604 0.0959 0.9274; neighbours 4 S at 2.52–2.89 Å
Ag ×4 at 0.3848 0.1639 0.7844; neighbours 2 S at 2.43 Å
Ag ×2 at 0.5000 0.0000 0.0000; neighbours 2 S at 2.47 Å
Ag ×4 at 0.4018 0.1610 0.4623; neighbours 3 S at 2.44–2.94 Å
S ×4 at 0.1303 0.1352 0.5460; neighbours 5 Ag at 2.44–3.14 Å, 2 Ba at 3.22–3.33 Å
S ×4 at 0.8912 0.8455 0.9690; neighbours 4 Ag at 2.42–2.74 Å, 2 Ba at 3.17–3.22 Å
S ×2 at 0.3739 0.7500 0.0651; neighbours 6 Ag at 2.43–2.95 Å, 2 Ba at 3.12–3.28 Å
S ×4 at 0.7253 0.0712 0.6392; neighbours 7 Ag at 2.44–3.06 Å, 1 Ba at 3.38 Å
S ×2 at 0.3991 0.7500 0.6193; neighbours 4 Ag at 2.44–2.64 Å, 2 Ba at 3.14 Å
S ×4 at 0.7368 0.0713 0.2046; neighbours 6 Ag at 2.47–3.03 Å, 1 Ba at 3.46 Å
Volume 282.6 Å³ per formula unit, formation energy -623 kJ/mol

Ag8Ba2S7
Space group Pmn2_1 (No. 31), 34 atoms in the conventional cell
Cell: a = 15.616 Å, b = 10.739 Å, c = 4.403 Å
Ba ×4 at 0.6360 0.3806 0.2532; neighbours 8 S at 3.13–3.32 Å
Ag ×4 at 0.6088 0.9888 0.7574; neighbours 3 S at 2.51–2.58 Å
Ag ×4 at 0.6440 0.6942 0.7569; neighbours 4 S at 2.55–3.08 Å
Ag ×4 at 0.7117 0.8698 0.2551; neighbours 4 S at 2.43–3.08 Å
Ag ×2 at 0.5000 0.0819 0.2533; neighbours 4 S at 2.43–3.21 Å
Ag ×2 at 0.5000 0.7147 0.1810; neighbours 3 S at 2.41–3.00 Å
S ×4 at 0.6557 0.0836 0.2510; neighbours 6 Ag at 2.43–3.08 Å, 1 Ba at 3.20 Å
S ×2 at 0.5000 0.2988 0.7559; neighbours 1 S at 2.15 Å, 4 Ba at 3.17–3.19 Å, 2 Ag at 3.20–3.21 Å
S ×2 at 0.5000 0.4985 0.7493; neighbours 1 S at 2.15 Å, 3 Ag at 3.00–3.08 Å, 4 Ba at 3.30–3.32 Å
S ×4 at 0.7211 0.6442 0.2524; neighbours 3 Ag at 2.43–2.58 Å, 3 Ba at 3.13–3.15 Å
S ×2 at 0.5000 0.8115 0.6755; neighbours 6 Ag at 2.41–2.60 Å
Volume 369.2 Å³ per formula unit, formation energy -1124 kJ/mol

AgBaSbS3
Space group C2/c (No. 15), 48 atoms in the conventional cell
Cell: a = 9.349 Å, b = 7.875 Å, c = 17.205 Å, β = 101.74 °
Ba ×8 at 0.1719 0.6220 0.1100; neighbours 7 S at 3.17–3.31 Å
Ag ×4 at 0.0000 0.9254 0.2500; neighbours 4 S at 2.51–2.71 Å
Ag ×4 at 0.0000 0.3090 0.2500; neighbours 4 S at 2.43–3.11 Å
Sb ×8 at 0.6699 0.6492 0.0800; neighbours 3 S at 2.42–2.47 Å
S ×8 at 0.2366 0.2677 0.2153; neighbours 2 Ag at 2.43–2.71 Å, 1 Sb at 2.47 Å, 2 Ba at 3.17–3.31 Å
S ×8 at 0.8615 0.4421 0.0811; neighbours 1 Sb at 2.42 Å, 1 Ag at 3.11 Å, 3 Ba at 3.18–3.28 Å
S ×8 at 0.9798 0.9585 0.1032; neighbours 1 Sb at 2.42 Å, 1 Ag at 2.51 Å, 2 Ba at 3.18 Å
Volume 155.0 Å³ per formula unit, formation energy -606 kJ/mol

AgBaSc3S6
Space group Pnma (No. 62), 88 atoms in the conventional cell
Cell: a = 16.131 Å, b = 11.100 Å, c = 10.908 Å
Ba ×8 at 0.2032 0.4436 0.7346; neighbours 8 S at 3.13–3.55 Å
Sc ×8 at 0.4134 0.5859 0.9218; neighbours 6 S at 2.54–2.60 Å
Sc ×4 at 0.9745 0.7500 0.8608; neighbours 6 S at 2.55–2.64 Å
Sc ×8 at 0.0346 0.9170 0.1411; neighbours 6 S at 2.55–2.60 Å
Sc ×4 at 0.4066 0.2500 0.9298; neighbours 6 S at 2.53–2.64 Å
Ag ×4 at 0.7890 0.7500 0.9590; neighbours 5 S at 2.59–2.79 Å
Ag ×4 at 0.8215 0.2500 0.0527; neighbours 4 S at 2.42–2.86 Å
S ×8 at 0.9852 0.5839 0.3646; neighbours 4 Sc at 2.56–2.64 Å, 1 Ba at 3.24 Å
S ×4 at 0.5731 0.2500 0.5922; neighbours 3 Sc at 2.60–2.64 Å, 1 Ag at 2.66 Å, 2 Ba at 3.55 Å
S ×4 at 0.6384 0.7500 0.2971; neighbours 3 Sc at 2.58 Å, 1 Ag at 2.86 Å, 2 Ba at 3.36 Å
S ×8 at 0.6901 0.5770 0.0210; neighbours 2 Sc at 2.53 Å, 1 Ag at 2.59 Å, 2 Ba at 3.16–3.18 Å
S ×8 at 0.9243 0.0783 0.0862; neighbours 1 Ag at 2.55 Å, 3 Sc at 2.57–2.59 Å, 1 Ba at 3.21 Å
S ×4 at 0.9797 0.2500 0.3626; neighbours 4 Sc at 2.55–2.59 Å
S ×8 at 0.8677 0.9118 0.8012; neighbours 3 Sc at 2.54–2.57 Å, 1 Ag at 2.79 Å, 1 Ba at 3.13 Å
S ×4 at 0.1782 0.2500 0.5119; neighbours 1 Ag at 2.42 Å, 2 Sc at 2.54 Å, 2 Ba at 3.27 Å
Volume 244.1 Å³ per formula unit, formation energy -2154 kJ/mol


## Crystal structures (±5 kJ/mol per atom)

### Ba2AgSi3
Space group Fddd (No. 70), 96 atoms in the conventional cell, origin choice 2
Cell: a = 8.574 Å, b = 14.867 Å, c = 19.566 Å
Ba ×16 at 0.6250 0.1250 0.5006; neighbours 8 Si at 3.48–3.55 Å, 4 Ag at 3.48 Å, 8 Ba at 4.29–4.91 Å
Ba ×16 at 0.8750 0.8750 0.4999; neighbours 10 Si at 3.37–3.56 Å, 2 Ag at 3.48 Å, 8 Ba at 4.29–4.91 Å
Si ×32 at 0.6146 0.9550 0.8724; neighbours 2 Si at 2.38 Å, 1 Ag at 2.58 Å, 6 Ba at 3.37–3.56 Å
Si ×16 at 0.1250 0.2854 0.6250; neighbours 2 Si at 2.38 Å, 1 Ag at 2.57 Å, 6 Ba at 3.41–3.52 Å
Ag ×16 at 0.6250 0.9581 0.6250; neighbours 3 Si at 2.57 Å, 6 Ba at 3.48 Å
Volume 155.9 Å³ per formula unit, formation energy -278 kJ/mol

### BaAg2Sn2
Space group I4/mmm (No. 139), 10 atoms in the conventional cell
Cell: a = 4.785 Å, c = 11.327 Å
Ba ×2 at 0.0000 0.0000 0.0000; neighbours 10 Sn at 3.67–4.24 Å, 8 Ag at 3.71 Å, 4 Ba at 4.79 Å
Ag ×4 at 0.5000 0.0000 0.2500; neighbours 4 Sn at 2.78 Å, 4 Ag at 3.38 Å, 4 Ba at 3.71 Å
Sn ×4 at 0.5000 0.5000 0.1252; neighbours 4 Ag at 2.78 Å, 1 Sn at 2.84 Å, 5 Ba at 3.67–4.24 Å
Volume 129.7 Å³ per formula unit, formation energy -217 kJ/mol
Same arrangement of atoms: ErCo2Si2, CePd2Si2, YbRu2Si2, CeCu2Si2

### BaSrAg2
Space group Amm2 (No. 38), 8 atoms in the conventional cell
Cell: a = 4.830 Å, b = 4.509 Å, c = 12.197 Å
Ba ×2 at 0.5000 0.0000 0.2670; neighbours 7 Ag at 3.43–3.50 Å, 6 Sr at 4.17–4.26 Å, 4 Ba at 4.51–4.83 Å
Sr ×2 at 0.0000 0.0000 0.9879; neighbours 7 Ag at 3.35–3.62 Å, 6 Ba at 4.17–4.26 Å, 4 Sr at 4.51–4.83 Å
Ag ×2 at 0.5000 0.5000 0.0540; neighbours 2 Ag at 2.94 Å, 4 Sr at 3.40 Å, 3 Ba at 3.44–3.50 Å
Ag ×2 at 0.0000 0.5000 0.1908; neighbours 2 Ag at 2.94 Å, 3 Sr at 3.35–3.62 Å, 4 Ba at 3.43 Å
Volume 132.8 Å³ per formula unit, formation energy -91 kJ/mol

### BaAg2Te2
Space group Pnma (No. 62), 20 atoms in the conventional cell
Cell: a = 10.859 Å, b = 4.584 Å, c = 11.717 Å
Ba ×4 at 0.2439 0.2500 0.8049; neighbours 7 Te at 3.44–3.69 Å, 9 Ag at 3.69–4.33 Å, 2 Ba at 4.58 Å
Ag ×4 at 0.5601 0.7500 0.4525; neighbours 4 Te at 2.80–2.90 Å, 2 Ag at 2.86 Å, 4 Ba at 3.69–4.16 Å
Ag ×4 at 0.4404 0.2500 0.0836; neighbours 4 Te at 2.77–2.89 Å, 2 Ag at 3.28 Å, 5 Ba at 3.90–4.33 Å
Te ×4 at 0.3162 0.7500 0.0169; neighbours 4 Ag at 2.77–2.89 Å, 3 Ba at 3.44–3.47 Å
Te ×4 at 0.0226 0.2500 0.1876; neighbours 4 Ag at 2.83–2.90 Å, 4 Ba at 3.68 Å
Volume 145.8 Å³ per formula unit, formation energy -451 kJ/mol

### BaYAgTe3
Space group Cmcm (No. 63), 24 atoms in the conventional cell
Cell: a = 4.469 Å, b = 14.860 Å, c = 11.310 Å
Ba ×4 at 0.0000 0.2442 0.7500; neighbours 8 Te at 3.43–3.80 Å, 3 Ag at 3.87–4.27 Å, 2 Ba at 4.47 Å, 2 Y at 4.60 Å
Y ×4 at 0.5000 0.5000 0.5000; neighbours 6 Te at 3.07–3.10 Å, 4 Ag at 3.63 Å, 2 Y at 4.47 Å, 2 Ba at 4.60 Å
Ag ×4 at 0.5000 0.0318 0.7500; neighbours 4 Te at 2.78 Å, 4 Y at 3.63 Å, 3 Ba at 3.87–4.27 Å
Te ×8 at 0.0000 0.3601 0.4504; neighbours 1 Ag at 2.78 Å, 2 Y at 3.10 Å, 3 Ba at 3.54–3.80 Å
Te ×4 at 0.5000 0.4196 0.7500; neighbours 2 Ag at 2.79 Å, 2 Y at 3.07 Å, 2 Ba at 3.43 Å
Volume 187.8 Å³ per formula unit, formation energy -870 kJ/mol

### Ba2AgTl
Space group Fm-3m (No. 225), 16 atoms in the conventional cell
Cell: a = 8.248 Å
Ba ×8 at 0.7500 0.7500 0.7500; neighbours 4 Ag at 3.57 Å, 4 Tl at 3.57 Å, 6 Ba at 4.12 Å
Tl ×4 at 0.5000 0.0000 0.5000; neighbours 8 Ba at 3.57 Å
Ag ×4 at 0.5000 0.5000 0.5000; neighbours 8 Ba at 3.57 Å
Volume 140.3 Å³ per formula unit, formation energy -135 kJ/mol
Same arrangement of atoms: LiDy2Ru, Ho2CdIn, Nd2CdTl, LiYb2Hg